## Relaxed crystal structure (computed, ±0.03 eV per atom)

### MgW2Sb4O12
Space group P1 (No. 1), 19 atoms in the conventional cell
Cell: a = 4.995 Å, b = 5.582 Å, c = 10.051 Å, α = 85.26 °, β = 84.56 °, γ = 89.40 °
Mg ×1 at 0.6222 0.2624 0.2485; neighbours 3 O at 1.95–2.03 Å
Sb ×1 at 0.5946 0.1487 0.6854; neighbours 3 O at 1.99–2.03 Å
Sb ×1 at 0.9723 0.6858 0.6935; neighbours 4 O at 1.95–2.25 Å
Sb ×1 at 0.0423 0.3549 0.3990; neighbours 3 O at 1.90–1.99 Å
Sb ×1 at 0.3654 0.8231 0.2616; neighbours 3 O at 1.95–2.00 Å
W ×1 at 0.9754 0.0085 0.9956; neighbours 6 O at 1.92–2.03 Å
W ×1 at 0.4794 0.5144 0.9813; neighbours 6 O at 1.86–2.12 Å
O ×1 at 0.2259 0.2680 0.9521; neighbours 2 W at 1.92–1.94 Å
O ×1 at 0.2422 0.7670 0.9495; neighbours 2 W at 1.86–1.94 Å
O ×1 at 0.7241 0.7465 0.0313; neighbours 2 W at 1.92 Å
O ×1 at 0.7017 0.2474 0.0562; neighbours 1 Mg at 1.95 Å, 2 W at 1.99 Å
O ×1 at 0.0493 0.9737 0.1889; neighbours 1 Sb at 1.96 Å, 1 W at 2.01 Å
O ×1 at 0.8618 0.0096 0.8072; neighbours 2 Sb at 2.00–2.25 Å, 1 W at 2.03 Å
O ×1 at 0.3427 0.5024 0.1874; neighbours 1 Sb at 2.00 Å, 1 Mg at 2.03 Å, 1 W at 2.12 Å
O ×1 at 0.6667 0.5082 0.8067; neighbours 1 W at 1.91 Å, 1 Sb at 2.03 Å
O ×1 at 0.8895 0.3623 0.5888; neighbours 3 Sb at 1.99–2.22 Å
O ×1 at 0.7320 0.8750 0.5834; neighbours 2 Sb at 1.95–1.99 Å
O ×1 at 0.3690 0.1818 0.4135; neighbours 1 Sb at 1.90 Å, 1 Mg at 2.01 Å
O ×1 at 0.1769 0.6713 0.4247; neighbours 2 Sb at 1.94 Å
Volume 278.0 Å³ per formula unit, formation energy -33.12 eV per formula unit